Polymorphs of NdPdSb (computed, from a machine-learned potential, ±7 meV/atom)

1) P6_3/mmc, 70.0 Å³ per formula unit, energy above the lowest 0 meV/atom; a = 4.543 Å, c = 7.836 Å
   Nd (0.000, 0.000, 0.500): 6 Pd at 3.27 Å, 6 Sb at 3.27 Å, 8 Nd at 3.92–4.54 Å
   Sb (0.333, 0.667, 0.750): 3 Pd at 2.62 Å, 6 Nd at 3.27 Å
   Pd (0.333, 0.667, 0.250): 3 Sb at 2.62 Å, 6 Nd at 3.27 Å

2) Pmmm, 71.0 Å³ per formula unit, energy above the lowest 249 meV/atom; a = 3.949 Å, b = 4.488 Å, c = 8.014 Å
   Nd (0.500, 0.500, 0.500): 4 Sb at 3.25 Å, 8 Pd at 3.27 Å, 8 Nd at 3.95–4.59 Å
   Nd (0.500, 0.000, 0.000): 8 Sb at 3.31 Å, 4 Pd at 3.32 Å, 8 Nd at 3.95–4.59 Å
   Sb (0.000, 0.500, 0.178): 2 Pd at 2.57 Å, 1 Sb at 2.85 Å, 6 Nd at 3.25–3.31 Å
   Pd (0.000, 0.000, 0.667): 2 Sb at 2.57 Å, 1 Pd at 2.67 Å, 6 Nd at 3.27–3.32 Å

Crystal structures (±5 kJ/mol per atom)

### NdPdSb2
Space group P-1 (No. 2), 8 atoms in the conventional cell
Cell: a = 5.540 Å, b = 5.947 Å, c = 6.528 Å, α = 82.52 °, β = 87.73 °, γ = 65.36 °
Nd ×2 at 0.7548 0.7296 0.7167; neighbours 8 Sb at 3.15–3.41 Å, 4 Pd at 3.20–3.91 Å, 3 Nd at 4.12–4.53 Å
Sb ×2 at 0.7561 0.7913 0.1897; neighbours 3 Pd at 2.69–2.92 Å, 4 Nd at 3.15–3.41 Å, 1 Sb at 3.31 Å
Sb ×2 at 0.7392 0.2680 0.5201; neighbours 1 Pd at 2.67 Å, 3 Sb at 2.91–3.32 Å, 4 Nd at 3.15–3.26 Å
Pd ×2 at 0.7394 0.1890 0.9328; neighbours 4 Sb at 2.67–2.92 Å, 1 Pd at 2.90 Å, 4 Nd at 3.20–3.91 Å
Volume 96.9 Å³ per formula unit, formation energy −291 kJ/mol

---

### Sr4CaS4O16
Space group Pm (No. 6), 25 atoms in the conventional cell
Cell: a = 4.706 Å, b = 5.090 Å, c = 15.459 Å, β = 96.74 °
Sr ×1 at 0.9747 0.5000 0.6006; neighbours 10 O at 2.53–2.98 Å
Sr ×1 at 0.3836 0.5000 0.1940; neighbours 11 O at 2.60–3.15 Å
Sr ×1 at 0.3241 0.0000 0.4119; neighbours 9 O at 2.46–2.86 Å
Sr ×1 at 0.3088 0.0000 0.8498; neighbours 7 O at 2.44–2.80 Å
Ca ×1 at 0.8417 0.5000 0.0028; neighbours 4 O at 2.39–2.51 Å
S ×1 at 0.8471 0.5000 0.8045; neighbours 4 O at 1.44–1.49 Å
S ×1 at 0.7698 0.5000 0.3827; neighbours 4 O at 1.45–1.50 Å
S ×1 at 0.8920 0.0000 0.1831; neighbours 4 O at 1.46 Å
S ×1 at 0.5037 0.0000 0.6153; neighbours 4 O at 1.45–1.49 Å
O ×1 at 0.6012 0.0000 0.2087; neighbours 1 S at 1.47 Å, 2 Sr at 2.74 Å
O ×1 at 0.8185 0.0000 0.6292; neighbours 1 S at 1.47 Å, 2 Sr at 2.70 Å
O ×1 at 0.1480 0.5000 0.7859; neighbours 1 S at 1.48 Å, 3 Sr at 2.80–2.88 Å
O ×1 at 0.4500 0.5000 0.3685; neighbours 1 S at 1.50 Å, 3 Sr at 2.68–2.71 Å
O ×1 at 0.3746 0.0000 0.6957; neighbours 1 S at 1.45 Å, 1 Sr at 2.44 Å
O ×1 at 0.1080 0.0000 0.2594; neighbours 1 S at 1.46 Å, 3 Sr at 2.46–3.08 Å
O ×1 at 0.8716 0.5000 0.2976; neighbours 1 S at 1.45 Å, 2 Sr at 2.64–3.05 Å
O ×1 at 0.6611 0.5000 0.7232; neighbours 1 S at 1.44 Å, 1 Sr at 2.53 Å
O ×2 at 0.8006 0.7340 0.8592; neighbours 1 S at 1.49 Å, 1 Ca at 2.51 Å, 2 Sr at 2.67–2.77 Å
O ×2 at 0.8634 0.2653 0.4344; neighbours 1 S at 1.48 Å, 3 Sr at 2.61–2.86 Å
O ×2 at 0.9316 0.2385 0.1313; neighbours 1 S at 1.48 Å, 1 Ca at 2.39 Å, 2 Sr at 2.60–3.15 Å
O ×2 at 0.4094 0.7661 0.5617; neighbours 1 S at 1.49 Å, 3 Sr at 2.58–2.98 Å
Volume 367.7 Å³ per formula unit, formation energy −5670 kJ/mol

Polymorphs of NdPdSb2 (±7 meV/atom)

1) P-1, 96.9 Å³ per formula unit, relative energy 247 meV/atom
   Nd: 8 Sb at 3.15–3.41 Å, 4 Pd at 3.20–3.91 Å, 3 Nd at 4.12–4.53 Å
   Sb: 3 Pd at 2.69–2.92 Å, 4 Nd at 3.15–3.41 Å, 1 Sb at 3.31 Å
   Sb: 1 Pd at 2.67 Å, 3 Sb at 2.91–3.32 Å, 4 Nd at 3.15–3.26 Å
   Pd: 4 Sb at 2.67–2.92 Å, 1 Pd at 2.90 Å, 4 Nd at 3.20–3.91 Å

2) P4/nmm, 94.3 Å³ per formula unit, relative energy 0 meV/atom
   Nd: 9 Sb at 3.23–3.95 Å, 4 Pd at 3.27 Å, 4 Nd at 4.40 Å
   Sb: 4 Pd at 2.68 Å, 5 Nd at 3.23–3.95 Å
   Sb: 4 Sb at 3.11 Å, 4 Nd at 3.30 Å
   Pd: 4 Sb at 2.68 Å, 4 Pd at 3.11 Å, 4 Nd at 3.27 Å

NdPdR, R = P, As and Sb, space group P6_3/mmc (No. 194) (±5 kJ/mol per atom)

compound,a (Å),c (Å),volume per formula unit (Å³),formation energy (kJ/mol)
NdPdP,4.198,7.665,58.5,-402
NdPdAs,4.321,7.659,61.9,-393
NdPdSb,4.543,7.836,70.0,-362

Crystal structures (±0.05 eV per atom)

### Nd3Pd20P6
Space group Fm-3m (No. 225), 116 atoms in the conventional cell
Cell: a = 12.163 Å
Nd ×8; neighbours 16 Pd at 2.85–3.31 Å
Nd ×4; neighbours 12 Pd at 2.99 Å, 6 P at 3.20 Å
P ×24; neighbours 8 Pd at 2.37–2.47 Å, 1 Nd at 3.20 Å
Pd ×32; neighbours 3 P at 2.47 Å, 9 Pd at 2.79–3.02 Å, 1 Nd at 2.85 Å
Pd ×48; neighbours 2 P at 2.37 Å, 9 Pd at 2.63–3.02 Å, 3 Nd at 2.99–3.31 Å
Volume 449.8 Å³ per formula unit, formation energy -22.08 eV per formula unit

### RbCeTe2
Space group R-3m (No. 166), 12 atoms in the conventional cell
Cell: a = 4.633 Å, c = 25.160 Å
Rb ×3; neighbours 6 Te at 3.62 Å, 6 Rb at 4.63 Å, 6 Ce at 4.97 Å
Ce ×3; neighbours 6 Te at 3.20 Å, 6 Ce at 4.63 Å, 6 Rb at 4.97 Å
Te ×6; neighbours 3 Ce at 3.20 Å, 3 Rb at 3.62 Å
Volume 155.9 Å³ per formula unit, formation energy -6.65 eV per formula unit

### Li5FeSi2O8
Space group C2 (No. 5), 32 atoms in the conventional cell
Cell: a = 7.255 Å, b = 7.348 Å, c = 6.205 Å, β = 90.43 °
Li ×4; neighbours 4 O at 1.89–2.22 Å
Li ×2; neighbours 4 O at 1.92–1.97 Å
Li ×2; neighbours 4 O at 1.91–1.96 Å
Li ×2; neighbours 4 O at 1.85–2.08 Å
Fe ×2; neighbours 4 O at 1.85–1.89 Å
Si ×4; neighbours 4 O at 1.60–1.68 Å
O ×4; neighbours 1 Si at 1.67 Å, 1 Fe at 1.89 Å, 2 Li at 2.04–2.08 Å
O ×4; neighbours 1 Si at 1.60 Å, 3 Li at 1.89–1.96 Å
O ×4; neighbours 1 Si at 1.60 Å, 3 Li at 1.85–1.93 Å
O ×4; neighbours 1 Si at 1.68 Å, 1 Fe at 1.85 Å, 2 Li at 1.97–2.22 Å
Volume 165.4 Å³ per formula unit, formation energy -41.81 eV per formula unit

### Er2PtCu
Space group Fm-3m (No. 225), 16 atoms in the conventional cell
Cell: a = 6.829 Å
Er ×8; neighbours 4 Pt at 2.96 Å, 4 Cu at 2.96 Å, 6 Er at 3.41 Å
Cu ×4; neighbours 8 Er at 2.96 Å
Pt ×4; neighbours 8 Er at 2.96 Å
Volume 79.6 Å³ per formula unit, formation energy -3.12 eV per formula unit

### SrMg14CO16
Space group P1 (No. 1), 32 atoms in the conventional cell
Cell: a = 4.228 Å, b = 8.685 Å, c = 8.717 Å, α = 90.02 °, β = 90.05 °, γ = 90.04 °
Sr ×1; neighbours 6 O at 2.14–2.41 Å
Mg ×1; neighbours 6 O at 1.99–2.12 Å
Mg ×1; neighbours 6 O at 1.99–2.12 Å
Mg ×1; neighbours 6 O at 2.04–2.55 Å
Mg ×1; neighbours 6 O at 2.03–2.27 Å
Mg ×1; neighbours 6 O at 2.03–2.40 Å
Mg ×1; neighbours 6 O at 2.05–2.39 Å
Mg ×1; neighbours 6 O at 2.07–2.29 Å
Mg ×1; neighbours 6 O at 2.05–2.38 Å
Mg ×1; neighbours 6 O at 2.06–2.46 Å
Mg ×1; neighbours 6 O at 2.04–2.38 Å
Mg ×1; neighbours 6 O at 2.09–2.27 Å
Mg ×1; neighbours 6 O at 2.11–2.25 Å
Mg ×1; neighbours 6 O at 2.08–2.30 Å
Mg ×1; neighbours 6 O at 2.10–2.25 Å
C ×1; neighbours 1 O at 1.20 Å
O ×1; neighbours 5 Mg at 1.99–2.27 Å, 1 Sr at 2.38 Å
O ×1; neighbours 5 Mg at 2.06–2.13 Å
O ×1; neighbours 5 Mg at 2.00–2.30 Å, 1 Sr at 2.32 Å
O ×1; neighbours 5 Mg at 2.06–2.13 Å
O ×1; neighbours 6 Mg at 2.11–2.29 Å
O ×1; neighbours 6 Mg at 2.08–2.22 Å
O ×1; neighbours 6 Mg at 2.11–2.24 Å
O ×1; neighbours 6 Mg at 2.11–2.27 Å
O ×1; neighbours 4 Mg at 2.03–2.55 Å, 2 Sr at 2.14 Å
O ×1; neighbours 6 Mg at 2.04–2.12 Å
O ×1; neighbours 6 Mg at 2.03–2.12 Å
O ×1; neighbours 1 C at 1.20 Å, 4 Mg at 2.38–2.40 Å
O ×1; neighbours 5 Mg at 2.01–2.29 Å, 1 Sr at 2.31 Å
O ×1; neighbours 5 Mg at 1.99–2.25 Å, 1 Sr at 2.41 Å
O ×1; neighbours 5 Mg at 2.07–2.13 Å
O ×1; neighbours 5 Mg at 2.06–2.13 Å
Volume 320.1 Å³ per formula unit, formation energy -88.01 eV per formula unit

### Cs3GeAsSe5
Space group P2_1/c (No. 14), 40 atoms in the conventional cell
Cell: a = 7.468 Å, b = 9.593 Å, c = 19.755 Å, β = 103.01 °
Cs ×4; neighbours 9 Se at 3.52–4.23 Å
Cs ×4; neighbours 9 Se at 3.53–4.20 Å
Cs ×4; neighbours 7 Se at 3.56–3.84 Å
Ge ×4; neighbours 4 Se at 2.29–2.44 Å
As ×4; neighbours 3 Se at 2.31–2.48 Å
Se ×4; neighbours 1 Ge at 2.30 Å, 6 Cs at 3.56–4.20 Å
Se ×4; neighbours 1 Ge at 2.44 Å, 1 As at 2.45 Å, 5 Cs at 3.56–4.23 Å
Se ×4; neighbours 1 Ge at 2.29 Å, 5 Cs at 3.53–3.96 Å
Se ×4; neighbours 1 Ge at 2.43 Å, 1 As at 2.48 Å, 4 Cs at 3.52–3.89 Å
Se ×4; neighbours 1 As at 2.31 Å, 5 Cs at 3.59–3.67 Å
Volume 344.7 Å³ per formula unit, formation energy -9.48 eV per formula unit

Crystal structure

### Nd2PdGe3
Space group Pmm2 (No. 25), 6 atoms in the conventional cell
Cell: a = 4.073 Å, b = 4.331 Å, c = 7.260 Å
Nd ×1; neighbours 2 Pd at 3.15 Å, 10 Ge at 3.17–3.23 Å, 8 Nd at 4.07–4.33 Å
Nd ×1; neighbours 8 Ge at 3.14–3.19 Å, 4 Pd at 3.23 Å, 8 Nd at 4.07–4.33 Å
Ge ×1; neighbours 3 Ge at 2.46–2.50 Å, 6 Nd at 3.16–3.20 Å
Ge ×1; neighbours 2 Pd at 2.44 Å, 1 Ge at 2.46 Å, 6 Nd at 3.14–3.23 Å
Ge ×1; neighbours 1 Pd at 2.42 Å, 2 Ge at 2.50 Å, 6 Nd at 3.17–3.19 Å
Pd ×1; neighbours 3 Ge at 2.42–2.44 Å, 6 Nd at 3.15–3.23 Å
Volume 128.1 Å³ per formula unit, formation energy -5.60 eV per formula unit